Crystal structures (calculated, from a machine-learned potential, ±0.05 eV/atom)

Ba2AgCd
Space group Fm-3m (No. 225), 16 atoms in the conventional cell
Cell: a = 8.241 Å
Ba ×8 at 0.2500 0.2500 0.2500; neighbours 4 Ag at 3.57 Å, 4 Cd at 3.57 Å, 6 Ba at 4.12 Å
Cd ×4 at 0.5000 0.0000 0.0000; neighbours 8 Ba at 3.57 Å
Ag ×4 at 0.5000 0.0000 0.5000; neighbours 8 Ba at 3.57 Å
Volume 139.9 Å³ per formula unit, formation energy -0.233 eV/atom

Ag2Ba6CdSn4S16
Space group I-42d (No. 122), 116 atoms in the conventional cell
Cell: a = 14.666 Å, c = 14.644 Å
Ba ×8 at 0.0000 0.5000 0.3931; neighbours 8 S at 3.14–3.52 Å
Ba ×8 at 0.2500 0.0181 0.3750; neighbours 8 S at 3.11–3.49 Å
Ba ×8 at 0.2500 0.7322 0.3750; neighbours 8 S at 3.14–3.46 Å
Cd ×4 at 0.0000 0.0000 0.5000; neighbours 4 S at 2.54 Å
Ag ×8 at 0.2500 0.3772 0.3750; neighbours 4 S at 2.59 Å
Sn ×16 at 0.0238 0.2314 0.3542; neighbours 4 S at 2.34–2.43 Å
S ×16 at 0.1141 0.1364 0.2626; neighbours 1 Sn at 2.34 Å, 3 Ba at 3.11–3.14 Å
S ×16 at 0.3913 0.3172 0.2864; neighbours 1 Sn at 2.39 Å, 1 Ag at 2.60 Å, 3 Ba at 3.16–3.46 Å
S ×16 at 0.3605 0.0839 0.1909; neighbours 1 Sn at 2.43 Å, 1 Cd at 2.54 Å, 3 Ba at 3.23–3.49 Å
S ×16 at 0.1640 0.4330 0.2314; neighbours 1 Sn at 2.39 Å, 1 Ag at 2.59 Å, 3 Ba at 3.17–3.52 Å
Volume 787.4 Å³ per formula unit, formation energy -1.400 eV/atom

Ag2Ba2ZnCuF14
Space group C2/c (No. 15), 80 atoms in the conventional cell
Cell: a = 14.027 Å, b = 5.204 Å, c = 14.722 Å, β = 90.58 °
Ba ×8 at 0.3158 0.4228 0.8792; neighbours 12 F at 2.64–3.45 Å
Zn ×4 at 0.5000 0.9486 0.7500; neighbours 6 F at 2.03–2.16 Å
Cu ×4 at 0.5000 0.0000 0.5000; neighbours 6 F at 1.89–2.32 Å
Ag ×8 at 0.3818 0.4830 0.6267; neighbours 6 F at 2.02–2.07 Å
F ×8 at 0.0114 0.8723 0.1662; neighbours 1 Ag at 2.05 Å, 1 Zn at 2.08 Å, 1 Ba at 2.74 Å
F ×8 at 0.3612 0.2034 0.0453; neighbours 1 Ag at 2.04 Å, 1 Cu at 2.32 Å, 2 Ba at 2.77–2.81 Å
F ×8 at 0.2533 0.8978 0.9118; neighbours 1 Ag at 2.02 Å, 3 Ba at 2.67–3.37 Å
F ×8 at 0.4566 0.0852 0.8817; neighbours 1 Cu at 1.89 Å, 1 Zn at 2.16 Å, 1 Ba at 2.64 Å
F ×8 at 0.3228 0.6927 0.7280; neighbours 1 Ag at 2.03 Å, 2 Ba at 2.64–2.76 Å
F ×8 at 0.3885 0.1789 0.7169; neighbours 1 Zn at 2.03 Å, 1 Ag at 2.07 Å, 2 Ba at 2.90–3.45 Å
F ×8 at 0.0756 0.1936 0.4925; neighbours 1 Cu at 1.92 Å, 1 Ag at 2.07 Å, 1 Ba at 2.80 Å
Volume 268.6 Å³ per formula unit, formation energy -2.281 eV/atom

AgBaMgCuYO5
Space group Amm2 (No. 38), 20 atoms in the conventional cell
Cell: a = 3.813 Å, b = 3.918 Å, c = 19.702 Å
Ba ×2 at 0.0000 0.0000 0.0390; neighbours 8 O at 2.76–2.98 Å
Y ×2 at 0.0000 0.0000 0.2232; neighbours 8 O at 2.23–2.58 Å
Mg ×2 at 0.5000 0.5000 0.3055; neighbours 4 O at 1.96–1.99 Å
Cu ×2 at 0.5000 0.5000 0.1377; neighbours 4 O at 1.91–1.99 Å
Ag ×2 at 0.5000 0.0000 0.4093; neighbours 2 O at 2.00–2.08 Å
O ×2 at 0.5000 0.0000 0.3037; neighbours 2 Mg at 1.96 Å, 1 Ag at 2.08 Å, 2 Y at 2.48 Å
O ×2 at 0.0000 0.5000 0.2770; neighbours 2 Mg at 1.99 Å, 2 Y at 2.23 Å
O ×2 at 0.0000 0.5000 0.1377; neighbours 2 Cu at 1.91 Å, 2 Y at 2.58 Å, 2 Ba at 2.76 Å
O ×2 at 0.5000 0.0000 0.1552; neighbours 2 Cu at 1.99 Å, 2 Y at 2.33 Å, 2 Ba at 2.98 Å
O ×2 at 0.5000 0.5000 0.0108; neighbours 1 Ag at 2.00 Å, 4 Ba at 2.79 Å
Volume 147.2 Å³ per formula unit, formation energy -2.279 eV/atom